Coordination of Th by S alone, 50 crystal sites (calculated, from a machine-learned potential)

neighbours	share
8	58%
6	18%
9	14%
10	4%
7	2%
3	2%
2	2%

* * *

Coordination of Th by Se alone, 41 crystal sites

8: share 51%. 9: share 34%. 6: share 7%. 7: share 2%. 10: share 2%. 4: share 2%.

* * *

Coordination of Ti by S alone, 489 crystal sites

- 6: share 88%
- 4: share 5%
- 5: share 3%
- other: share 3%

* * *

Coordination of Ti by Se alone, 155 crystal sites

neighbours,share
6,69%
7,12%
4,10%
5,9%
other,1%